# Crystal structures (computed, ±1.2 kcal/mol per atom)

### MnCrH18N6F6
Space group P-1 (No. 2), 128 atoms in the conventional cell
Cell: a = 9.991 Å, b = 10.002 Å, c = 10.007 Å, α = 88.85 °, β = 86.79 °, γ = 88.67 °
Mn: neighbours 6 F at 1.86–2.07 Å
Cr: neighbours 6 N at 2.07 Å
H: neighbours 1 N at 1.02 Å
N: neighbours 3 H at 1.02 Å, 1 Cr at 2.07 Å
F: neighbours 1 Mn at 1.86–2.07 Å
Volume 249.5 Å³ per formula unit, formation energy -763 kcal/mol

### SnH12C6N2S4
Space group C2/c (No. 15), 100 atoms in the conventional cell
Cell: a = 8.947 Å, b = 11.566 Å, c = 12.069 Å, β = 109.02 °
Sn ×4 at 0.5000 0.0218 0.7500; neighbours 4 S at 2.58–2.76 Å
H ×8 at 0.0725 0.9474 0.3638; neighbours 1 C at 1.09 Å
H ×8 at 0.3970 0.3696 0.3544; neighbours 1 C at 1.09 Å
H ×8 at 0.5692 0.2939 0.3536; neighbours 1 C at 1.09 Å
H ×8 at 0.5025 0.2961 0.6544; neighbours 1 C at 1.08 Å
H ×8 at 0.4246 0.2221 0.5187; neighbours 1 C at 1.09 Å
H ×8 at 0.8499 0.8613 0.5380; neighbours 1 C at 1.09 Å
C ×8 at 0.2150 0.8913 0.5844; neighbours 1 N at 1.32 Å, 2 S at 1.72–1.74 Å
C ×8 at 0.5256 0.3686 0.3891; neighbours 3 H at 1.09 Å, 1 N at 1.46 Å
C ×8 at 0.4549 0.3067 0.5601; neighbours 3 H at 1.08 Å, 1 N at 1.46 Å
S ×8 at 0.2698 0.8820 0.7363; neighbours 1 C at 1.74 Å, 1 Sn at 2.58 Å
S ×8 at 0.3513 0.9442 0.5249; neighbours 1 C at 1.72 Å, 1 Sn at 2.76 Å
N ×8 at 0.5721 0.3601 0.5164; neighbours 3 C at 1.32–1.46 Å
Volume 295.2 Å³ per formula unit, formation energy -61 kcal/mol

### KBaMg6
Space group Pm (No. 6), 8 atoms in the conventional cell
Cell: a = 6.799 Å, b = 5.094 Å, c = 8.252 Å, β = 113.00 °
K ×1 at 0.2073 0.0000 0.1694; neighbours 11 Mg at 3.74–4.30 Å, 4 Ba at 4.37–4.48 Å
Ba ×1 at 0.7949 0.5000 0.3318; neighbours 11 Mg at 3.72–4.28 Å, 4 K at 4.37–4.48 Å, 2 Ba at 5.09 Å
Mg ×1 at 0.6041 0.0000 0.9534; neighbours 6 Mg at 3.05–3.21 Å, 2 K at 3.77 Å, 2 Ba at 3.84 Å
Mg ×1 at 0.6947 0.0000 0.6190; neighbours 6 Mg at 3.05–3.16 Å, 2 Ba at 3.72 Å, 1 K at 3.89 Å
Mg ×1 at 0.1670 0.0000 0.6367; neighbours 6 Mg at 3.10–3.22 Å, 2 Ba at 3.77 Å, 2 K at 3.97–4.30 Å
Mg ×1 at 0.3978 0.5000 0.5499; neighbours 6 Mg at 3.01–3.22 Å, 2 Ba at 3.78 Å, 2 K at 3.85 Å
Mg ×1 at 0.3061 0.5000 0.8788; neighbours 6 Mg at 3.01–3.20 Å, 2 K at 3.74 Å, 1 Ba at 3.91 Å
Mg ×1 at 0.8281 0.5000 0.8609; neighbours 6 Mg at 3.05–3.21 Å, 2 K at 3.81 Å, 2 Ba at 3.98–4.28 Å
Volume 263.1 Å³ per formula unit, formation energy 15 kcal/mol

### Mg14YHf
Space group P-6m2 (No. 187), 16 atoms in the conventional cell
Cell: a = 6.491 Å, c = 10.185 Å
Y ×1 at 0.0000 0.0000 0.0000; neighbours 12 Mg at 3.21–3.25 Å
Hf ×1 at 0.0000 0.0000 0.5000; neighbours 12 Mg at 3.10–3.25 Å
Mg ×3 at 0.0097 0.5048 0.0000; neighbours 10 Mg at 3.15–3.34 Å, 2 Y at 3.25 Å
Mg ×3 at 0.0004 0.5002 0.5000; neighbours 10 Mg at 3.11–3.25 Å, 2 Hf at 3.25 Å
Mg ×6 at 0.1654 0.8346 0.2571; neighbours 1 Hf at 3.10 Å, 10 Mg at 3.11–3.27 Å, 1 Y at 3.21 Å
Mg ×2 at 0.6667 0.3333 0.2448; neighbours 12 Mg at 3.15–3.25 Å
Volume 371.6 Å³ per formula unit, formation energy 18 kcal/mol

### MgV4O5F7
Space group P1 (No. 1), 17 atoms in the conventional cell
Cell: a = 5.019 Å, b = 5.329 Å, c = 7.541 Å, α = 86.58 °, β = 89.24 °, γ = 87.55 °
Mg ×1 at 0.0009 0.6030 0.7885; neighbours 4 F at 1.94–2.18 Å, 2 O at 1.95–2.05 Å
V ×1 at 0.4938 0.5049 0.4998; neighbours 3 O at 1.83–2.04 Å, 3 F at 1.94–2.04 Å
V ×1 at 0.4689 0.5089 0.0328; neighbours 3 O at 1.62–2.03 Å, 3 F at 1.94–2.30 Å
V ×1 at 0.0448 0.0030 0.4985; neighbours 2 O at 1.64–1.89 Å, 4 F at 1.95–2.10 Å
V ×1 at 0.9870 0.0106 0.0088; neighbours 2 O at 1.66–1.90 Å, 4 F at 1.91–2.05 Å
O ×1 at 0.7201 0.1998 0.0394; neighbours 2 V at 1.66–2.03 Å
O ×1 at 0.3982 0.4996 0.2427; neighbours 2 V at 1.62–2.01 Å
O ×1 at 0.2866 0.1850 0.5435; neighbours 2 V at 1.64–2.04 Å
O ×1 at 0.2632 0.7811 0.9396; neighbours 2 V at 1.85–1.90 Å, 1 Mg at 2.05 Å
O ×1 at 0.1891 0.6783 0.5648; neighbours 2 V at 1.83–1.89 Å, 1 Mg at 1.95 Å
F ×1 at 0.8886 0.9778 0.7480; neighbours 2 V at 2.03–2.05 Å, 1 Mg at 2.06 Å
F ×1 at 0.7949 0.2832 0.4364; neighbours 2 V at 1.95 Å
F ×1 at 0.7954 0.6910 0.0349; neighbours 2 V at 1.94–1.99 Å, 1 Mg at 2.18 Å
F ×1 at 0.7093 0.7953 0.4520; neighbours 2 V at 1.94–2.10 Å
F ×1 at 0.6449 0.4911 0.7507; neighbours 1 Mg at 1.94 Å, 2 V at 2.04–2.30 Å
F ×1 at 0.1918 0.3107 0.9242; neighbours 2 V at 1.99 Å, 1 Mg at 2.02 Å
F ×1 at 0.1226 0.9891 0.2454; neighbours 2 V at 1.91–1.95 Å
Volume 201.1 Å³ per formula unit, formation energy -1122 kcal/mol

### BaSnO3
Space group Pm-3m (No. 221), 5 atoms in the conventional cell
Cell: a = 4.100 Å
Ba ×1 at 0.0000 0.0000 0.0000; neighbours 12 O at 2.90 Å
Sn ×1 at 0.5000 0.5000 0.5000; neighbours 6 O at 2.05 Å
O ×3 at 0.5000 0.0000 0.5000; neighbours 2 Sn at 2.05 Å, 4 Ba at 2.90 Å
Volume 68.9 Å³ per formula unit, formation energy -299 kcal/mol

### Na4AlTiSi2PO12
Space group Cc (No. 9), 84 atoms in the conventional cell
Cell: a = 14.988 Å, b = 8.787 Å, c = 8.689 Å, β = 124.89 °
Na ×4 at 0.1828 0.9319 0.6182; neighbours 8 O at 2.32–2.92 Å
Na ×4 at 0.0123 0.3779 0.2406; neighbours 7 O at 2.38–2.86 Å
Na ×4 at 0.3158 0.4415 0.8832; neighbours 8 O at 2.36–2.99 Å
Na ×4 at 0.2548 0.2503 0.5049; neighbours 6 O at 2.33–2.42 Å
Ti ×4 at 0.1051 0.2513 0.6497; neighbours 6 O at 1.84–2.06 Å
Al ×4 at 0.3947 0.2598 0.3531; neighbours 6 O at 1.82–2.13 Å
Si ×4 at 0.9963 0.0424 0.2479; neighbours 4 O at 1.60–1.65 Å
Si ×4 at 0.1443 0.6077 0.5425; neighbours 4 O at 1.60–1.64 Å
P ×4 at 0.3537 0.1035 0.9662; neighbours 4 O at 1.52–1.54 Å
O ×4 at 0.3461 0.1412 0.1290; neighbours 1 P at 1.52 Å, 1 Al at 1.95 Å, 1 Na at 2.48 Å
O ×4 at 0.4199 0.4375 0.2770; neighbours 1 Si at 1.60 Å, 1 Al at 1.82 Å, 2 Na at 2.46–2.83 Å
O ×4 at 0.5317 0.1758 0.4928; neighbours 1 Si at 1.60 Å, 1 Al at 1.84 Å, 2 Na at 2.38–2.92 Å
O ×4 at 0.1518 0.3622 0.8635; neighbours 1 Si at 1.64 Å, 1 Ti at 1.84 Å, 2 Na at 2.47–2.86 Å
O ×4 at 0.0726 0.0693 0.7158; neighbours 1 Si at 1.65 Å, 1 Ti at 1.86 Å, 2 Na at 2.55–2.89 Å
O ×4 at 0.9595 0.3317 0.5014; neighbours 1 P at 1.54 Å, 1 Ti at 1.93 Å, 2 Na at 2.82–2.99 Å
O ×4 at 0.2435 0.3125 0.2318; neighbours 1 Si at 1.62 Å, 1 Al at 1.93 Å, 3 Na at 2.32–2.44 Å
O ×4 at 0.4182 0.3479 0.5719; neighbours 1 Si at 1.61 Å, 1 Al at 1.89 Å, 3 Na at 2.33–2.39 Å
O ×4 at 0.3469 0.0685 0.4402; neighbours 1 P at 1.52 Å, 1 Al at 2.13 Å, 3 Na at 2.38–2.45 Å
O ×4 at 0.2634 0.1791 0.7803; neighbours 1 P at 1.54 Å, 1 Ti at 2.06 Å, 3 Na at 2.40–2.49 Å
O ×4 at 0.0842 0.1464 0.4275; neighbours 1 Si at 1.63 Å, 1 Ti at 2.00 Å, 3 Na at 2.38–2.44 Å
O ×4 at 0.1526 0.4227 0.5626; neighbours 1 Si at 1.63 Å, 1 Ti at 1.99 Å, 3 Na at 2.38–2.44 Å
Volume 234.7 Å³ per formula unit, formation energy -1397 kcal/mol

### LiMg2Pd
Space group Fm-3m (No. 225), 16 atoms in the conventional cell
Cell: a = 6.425 Å
Li ×4 at 0.0000 0.5000 0.0000; neighbours 8 Mg at 2.78 Å, 6 Pd at 3.21 Å
Mg ×8 at 0.2500 0.2500 0.2500; neighbours 4 Pd at 2.78 Å, 4 Li at 2.78 Å, 6 Mg at 3.21 Å
Pd ×4 at 0.5000 0.5000 0.0000; neighbours 8 Mg at 2.78 Å, 6 Li at 3.21 Å
Volume 66.3 Å³ per formula unit, formation energy -41 kcal/mol